Ternary oxides from Ta2O5 and oxides of the pnictogens (computed, machine-learned potential, ±2 kcal/mol)

| element | reaction | energy per formula unit of product (kcal/mol) | change in volume (%) |
| --- | --- | --- | --- |
| As | As2O3 + Ta2O5 = 2 TaAsO4 | 5 | -3.8 |
| Sb | Sb2O3 + Ta2O5 = 2 TaSbO4 | -5 | -3.6 |
| Bi | Bi2O3 + Ta2O5 = 2 BiTaO4 | -12 | -0.3 |


Ternary oxides from Ta2O5 and oxides of group 13 (±0.1 eV)

element: B, Al, Ga, In
reaction: B2O3 + Ta2O5 → 2 TaBO4, Al2O3 + Ta2O5 → 2 AlTaO4, Ga2O3 + Ta2O5 → 2 GaTaO4, In2O3 + Ta2O5 → 2 InTaO4
energy per formula unit of product (eV): -0.46, -0.12, 0.06, -0.39
change in volume (%): -11.9, -4.6, -6.1, -2.6


Ternary oxides from Ta2O5 and oxides of the lanthanides (±2 kcal/mol)

| element | reaction | energy per formula unit of product (kcal/mol) |
| --- | --- | --- |
| La | La2O3 + Ta2O5 → 2 LaTaO4 | -27 |
| Ce | Ce2O3 + Ta2O5 → 2 CeTaO4 | -25 |
| Pr | Pr2O3 + Ta2O5 → 2 PrTaO4 | -24 |
| Nd | Nd2O3 + Ta2O5 → 2 NdTaO4 | -25 |
| Sm | Sm2O3 + Ta2O5 → 2 SmTaO4 | -24 |
| Eu | Eu2O3 + Ta2O5 → 2 EuTaO4 | -22 |
| Gd | Gd2O3 + Ta2O5 → 2 GdTaO4 | -24 |
| Tb | Tb2O3 + Ta2O5 → 2 TbTaO4 | -23 |
| Dy | Dy2O3 + Ta2O5 → 2 DyTaO4 | -23 |
| Ho | Ho2O3 + Ta2O5 → 2 HoTaO4 | -22 |
| Er | Er2O3 + Ta2O5 → 2 ErTaO4 | -22 |
| Tm | Tm2O3 + Ta2O5 → 2 TmTaO4 | -20 |
| Yb | Yb2O3 + Ta2O5 → 2 YbTaO4 | -18 |
| Lu | Lu2O3 + Ta2O5 → 2 LuTaO4 | -18 |


Ternary oxides from Ta2O5 and oxides of the 3d metals (±0.1 eV)

| element | reaction | reaction energy per formula unit formed (eV) | change in volume (%) |
| --- | --- | --- | --- |
| Sc | Sc2O3 + Ta2O5 = 2 ScTaO4 | -0.49 | -2.4 |
| Cr | Cr2O3 + Ta2O5 = 2 CrTaO4 | -0.16 | -1.0 |
| Fe | Fe2O3 + Ta2O5 = 2 FeTaO4 | -0.12 | -2.2 |